# Crystal structures (calculated, ±0.03 eV/atom)

### BaO
Space group P6_3/mmc (No. 194), 4 atoms in the conventional cell
Cell: a = 4.517 Å, c = 5.536 Å
Ba ×2; neighbours 5 O at 2.61–2.77 Å
O ×2; neighbours 5 Ba at 2.61–2.77 Å
Volume 48.9 Å³ per formula unit, formation energy -2.803 eV/atom

### BaO10
Space group P-4m2 (No. 115), 11 atoms in the conventional cell
Cell: a = 5.836 Å, c = 5.256 Å
Ba ×1; neighbours 8 O at 2.58–3.00 Å
O ×2; neighbours 1 O at 1.21 Å
O ×4; neighbours 1 O at 1.22 Å, 1 Ba at 3.00 Å
O ×4; neighbours 1 O at 1.29 Å, 1 Ba at 2.58 Å
Volume 179.0 Å³ per formula unit, formation energy -0.408 eV/atom

### BaO10
Space group P2_1/c (No. 14), 44 atoms in the conventional cell
Cell: a = 7.987 Å, b = 9.305 Å, c = 10.602 Å, β = 120.60 °
Ba ×4; neighbours 15 O at 2.74–3.53 Å
O ×4; neighbours 1 O at 1.20 Å, 1 Ba at 3.14 Å
O ×4; neighbours 1 O at 1.34 Å, 2 Ba at 2.92–3.05 Å
O ×4; neighbours 2 O at 1.34 Å, 1 Ba at 3.38 Å
O ×4; neighbours 1 O at 1.35 Å, 2 Ba at 2.74–2.78 Å
O ×4; neighbours 1 O at 1.20 Å, 1 Ba at 3.21 Å
O ×4; neighbours 1 O at 1.34 Å, 2 Ba at 2.95–3.01 Å
O ×4; neighbours 2 O at 1.34 Å, 3 Ba at 3.31–3.51 Å
O ×4; neighbours 1 O at 1.35 Å, 2 Ba at 2.76 Å
O ×4; neighbours 1 O at 1.20 Å
O ×4; neighbours 1 O at 1.20 Å, 1 Ba at 3.53 Å
Volume 169.6 Å³ per formula unit, formation energy -0.473 eV/atom

### BaOsO9
Space group Pnma (No. 62), 44 atoms in the conventional cell
Cell: a = 7.500 Å, b = 7.356 Å, c = 12.157 Å
Ba ×4; neighbours 11 O at 2.67–3.07 Å
Os ×4; neighbours 6 O at 1.74–2.01 Å
O ×4; neighbours 2 O at 1.26 Å
O ×8; neighbours 1 Os at 1.74 Å, 1 Ba at 2.79 Å
O ×8; neighbours 1 Os at 2.01 Å, 2 Ba at 2.92 Å
O ×4; neighbours 1 Os at 1.78 Å, 2 Ba at 2.69 Å
O ×8; neighbours 1 O at 1.26 Å, 1 Ba at 3.07 Å
O ×4; neighbours 1 Os at 1.84 Å, 1 Ba at 2.67 Å
Volume 167.7 Å³ per formula unit, formation energy -0.657 eV/atom

### Ba2OsO4
Space group I4/mmm (No. 139), 14 atoms in the conventional cell
Cell: a = 3.980 Å, c = 13.351 Å
Ba ×4; neighbours 9 O at 2.65–2.82 Å
Os ×2; neighbours 6 O at 1.99–2.07 Å
O ×4; neighbours 1 Os at 2.07 Å, 5 Ba at 2.65–2.82 Å
O ×4; neighbours 2 Os at 1.99 Å, 4 Ba at 2.79 Å
Volume 105.8 Å³ per formula unit, formation energy -2.258 eV/atom

### BaOsO2
Space group I4_1/amd (No. 141), 32 atoms in the conventional cell
Cell: a = 6.461 Å, c = 12.649 Å
Ba ×8; neighbours 6 O at 2.62–2.73 Å
Os ×8; neighbours 4 O at 2.07 Å
O ×16; neighbours 2 Os at 2.07 Å, 3 Ba at 2.62–2.73 Å
Volume 66.0 Å³ per formula unit, formation energy -1.187 eV/atom